Crystal structures (calculated, machine-learned potential, ±0.7 kcal/mol per atom)

Rb4CO4
Space group I-42m (No. 121), 18 atoms in the conventional cell
Cell: a = 8.742 Å, c = 5.465 Å
Rb ×8 at 0.8251 0.1749 0.1529
C ×2 at 0.0000 0.0000 0.5000
O ×8 at 0.5954 0.5954 0.8528
Volume 208.8 Å³ per formula unit, formation energy -306 kcal/mol

---

Rb4CO4
Space group I-4 (No. 82), 18 atoms in the conventional cell
Cell: a = 7.603 Å, c = 5.578 Å
Rb ×8 at 0.7217 0.1167 0.0672
C ×2 at 0.5000 0.5000 0.0000
O ×8 at 0.1486 0.9637 0.6456
Volume 161.2 Å³ per formula unit, formation energy -311 kcal/mol

---

RbC2O2
Space group C2/m (No. 12), 20 atoms in the conventional cell
Cell: a = 10.496 Å, b = 6.774 Å, c = 4.471 Å, β = 92.79 °
Rb ×4 at 0.8454 0.5000 0.2061
C ×8 at 0.9488 0.8914 0.6067
O ×8 at 0.8873 0.7590 0.7307
Volume 79.4 Å³ per formula unit, formation energy -132 kcal/mol

---

RbCO3
Space group C2/c (No. 15), 40 atoms in the conventional cell
Cell: a = 9.524 Å, b = 10.497 Å, c = 7.448 Å, β = 126.65 °
Rb ×4 at 0.5000 0.6601 0.7500
Rb ×4 at 0.0000 0.7632 0.7500
C ×8 at 0.7954 0.4735 0.7329
O ×8 at 0.5646 0.9571 0.0865
O ×8 at 0.8084 0.9510 0.4183
O ×8 at 0.7918 0.3564 0.7454
Volume 74.7 Å³ per formula unit, formation energy -186 kcal/mol

---

Rb4CO4
Space group P-43m (No. 215), 9 atoms in the conventional cell
Cell: a = 5.538 Å
Rb ×4 at 0.2837 0.2837 0.2837
C ×1 at 0.0000 0.0000 0.0000
O ×4 at 0.1496 0.1496 0.8504
Volume 169.8 Å³ per formula unit, formation energy -294 kcal/mol

---

Rb4CO4
Space group I222 (No. 23), 18 atoms in the conventional cell
Cell: a = 5.300 Å, b = 6.267 Å, c = 10.269 Å
Rb ×8 at 0.8373 0.2365 0.1451
C ×2 at 0.5000 0.5000 0.0000
O ×8 at 0.8471 0.1306 0.4178
Volume 170.5 Å³ per formula unit, formation energy -310 kcal/mol

---

Rb4CO4
Space group Cm (No. 8), 18 atoms in the conventional cell
Cell: a = 6.686 Å, b = 9.845 Å, c = 5.771 Å, β = 107.32 °
Rb ×2 at 0.1592 0.5000 0.7600
Rb ×2 at 0.6031 0.5000 0.5420
Rb ×4 at 0.0703 0.7647 0.0914
C ×2 at 0.9508 0.5000 0.2551
O ×4 at 0.9091 0.6173 0.3760
O ×2 at 0.8205 0.5000 0.0097
O ×2 at 0.1663 0.5000 0.2594
Volume 181.3 Å³ per formula unit, formation energy -302 kcal/mol

---

Rb2Sr2C3O9
Space group I2_13 (No. 199), 64 atoms in the conventional cell
Cell: a = 9.762 Å
Rb ×8 at 0.3118 0.6882 0.1882
Sr ×8 at 0.5399 0.4601 0.9601
C ×12 at 0.6599 0.5000 0.2500
O ×12 at 0.5272 0.5000 0.2500
O ×24 at 0.7241 0.5224 0.1379
Volume 232.6 Å³ per formula unit, formation energy -863 kcal/mol


Crystal structures (±0.04 eV/atom)

Rb4UC3O11
Space group C2/c (No. 15), 76 atoms in the conventional cell
Cell: a = 10.703 Å, b = 9.328 Å, c = 12.431 Å, β = 94.68 °
Rb ×8 at 0.3958 0.8221 0.4575; neighbours 9 O at 2.79–3.17 Å
Rb ×8 at 0.8154 0.1609 0.1532; neighbours 9 O at 2.85–3.31 Å
U ×4 at 0.5000 0.3103 0.2500; neighbours 8 O at 1.81–2.43 Å
C ×8 at 0.1217 0.9627 0.0880; neighbours 3 O at 1.24–1.31 Å
C ×4 at 0.5000 0.0024 0.2500; neighbours 3 O at 1.25–1.31 Å
O ×8 at 0.6561 0.3093 0.3188; neighbours 1 U at 1.81 Å, 4 Rb at 2.97–3.31 Å
O ×8 at 0.0615 0.9723 0.6611; neighbours 1 C at 1.31 Å, 1 U at 2.43 Å, 3 Rb at 2.85–3.17 Å
O ×8 at 0.1961 0.9751 0.5318; neighbours 1 C at 1.24 Å, 3 Rb at 2.79–2.95 Å
O ×4 at 0.5000 0.8682 0.2500; neighbours 1 C at 1.25 Å, 4 Rb at 2.92–2.95 Å
O ×8 at 0.5400 0.0783 0.1716; neighbours 1 C at 1.31 Å, 1 U at 2.43 Å, 3 Rb at 2.99–3.11 Å
O ×8 at 0.5986 0.3251 0.0809; neighbours 1 C at 1.31 Å, 1 U at 2.43 Å, 3 Rb at 2.86–3.13 Å
Volume 309.2 Å³ per formula unit, formation energy -2.271 eV/atom

RbYC4O12
Space group P-1 (No. 2), 36 atoms in the conventional cell
Cell: a = 8.772 Å, b = 9.127 Å, c = 9.294 Å, α = 76.70 °, β = 61.93 °, γ = 61.31 °
Rb ×2 at 0.3750 0.2500 0.2498; neighbours 8 O at 2.80–3.62 Å
Y ×2 at 0.8736 0.2502 0.2501; neighbours 8 O at 2.35 Å
C ×2 at 0.0878 0.0173 0.4704; neighbours 2 O at 1.25 Å, 1 C at 1.54 Å
C ×2 at 0.0756 0.4825 0.0297; neighbours 2 O at 1.25 Å, 1 C at 1.54 Å
C ×2 at 0.5591 0.5167 0.5292; neighbours 2 O at 1.25 Å, 1 C at 1.54 Å
C ×2 at 0.1049 0.9831 0.9713; neighbours 2 O at 1.25 Å, 1 C at 1.54 Å
O ×2 at 0.1056 0.1212 0.3569; neighbours 1 C at 1.25 Å, 1 Y at 2.36 Å, 1 Rb at 2.81 Å
O ×2 at 0.0833 0.3790 0.1435; neighbours 1 C at 1.25 Å, 1 Y at 2.36 Å, 1 Rb at 2.80 Å
O ×2 at 0.4648 0.6181 0.6441; neighbours 1 C at 1.25 Å, 1 Y at 2.36 Å, 1 Rb at 2.81 Å
O ×2 at 0.2268 0.8815 0.8567; neighbours 1 C at 1.25 Å, 1 Y at 2.37 Å, 1 Rb at 2.81 Å
O ×2 at 0.1968 0.9400 0.5406; neighbours 1 C at 1.25 Å, 1 Y at 2.35 Å
O ×2 at 0.1779 0.5592 0.9593; neighbours 1 C at 1.25 Å, 1 Y at 2.35 Å
O ×2 at 0.7374 0.4409 0.4575; neighbours 1 C at 1.25 Å, 1 Y at 2.36 Å
O ×2 at 0.1355 0.0590 0.0434; neighbours 1 C at 1.25 Å, 1 Y at 2.36 Å
O ×2 at 0.0969 0.7213 0.2678; neighbours 1 O at 1.21 Å
O ×2 at 0.5912 0.7781 0.2345; neighbours 1 O at 1.21 Å
O ×2 at 0.5011 0.8366 0.1530; neighbours 1 O at 1.21 Å, 2 Rb at 3.54–3.59 Å
O ×2 at 0.9835 0.6637 0.3513; neighbours 1 O at 1.21 Å, 2 Rb at 3.50–3.62 Å
Volume 288.0 Å³ per formula unit, formation energy -1.536 eV/atom

ReC5O5
Space group C2/c (No. 15), 88 atoms in the conventional cell
Cell: a = 17.434 Å, b = 6.868 Å, c = 14.347 Å, β = 125.59 °
Re ×8 at 0.9021 0.4917 0.7257; neighbours 5 C at 1.94–2.00 Å, 1 Re at 3.06 Å
C ×8 at 0.2839 0.0062 0.7103; neighbours 1 O at 1.15 Å, 1 Re at 1.94 Å
C ×8 at 0.8543 0.6094 0.5738; neighbours 1 O at 1.14 Å, 1 Re at 2.00 Å
C ×8 at 0.9722 0.3639 0.8790; neighbours 1 O at 1.14 Å, 1 Re at 1.99 Å
C ×8 at 0.8700 0.2335 0.6480; neighbours 1 O at 1.14 Å, 1 Re at 1.99 Å
C ×8 at 0.9425 0.7556 0.7981; neighbours 1 O at 1.14 Å, 1 Re at 2.00 Å
O ×8 at 0.2155 0.0156 0.7043; neighbours 1 C at 1.15 Å
O ×8 at 0.3295 0.1713 0.4865; neighbours 1 C at 1.14 Å
O ×8 at 0.0148 0.2913 0.9671; neighbours 1 C at 1.14 Å
O ×8 at 0.8483 0.0900 0.5985; neighbours 1 C at 1.14 Å
O ×8 at 0.9667 0.9070 0.8372; neighbours 1 C at 1.14 Å
Volume 174.6 Å³ per formula unit, formation energy -0.782 eV/atom

Re2C9S3O8
Space group P-1 (No. 2), 44 atoms in the conventional cell
Cell: a = 6.982 Å, b = 8.384 Å, c = 13.798 Å, α = 83.51 °, β = 80.48 °, γ = 75.88 °
Re ×2 at 0.8122 0.1866 0.9484; neighbours 4 C at 1.93–2.01 Å, 2 S at 2.50 Å
Re ×2 at 0.0961 0.6805 0.6405; neighbours 4 C at 1.93–2.02 Å, 2 S at 2.49 Å
C ×2 at 0.7242 0.5168 0.4113; neighbours 1 O at 1.15 Å, 1 Re at 1.94 Å
C ×2 at 0.8679 0.5702 0.6637; neighbours 1 O at 1.14 Å, 1 Re at 1.99 Å
C ×2 at 0.5956 0.2177 0.8712; neighbours 1 O at 1.15 Å, 1 Re at 1.94 Å
C ×2 at 0.6317 0.1585 0.0751; neighbours 1 O at 1.14 Å, 1 Re at 2.01 Å
C ×2 at 0.0042 0.2113 0.8250; neighbours 1 O at 1.14 Å, 1 Re at 2.01 Å
C ×2 at 0.3222 0.7971 0.6216; neighbours 1 O at 1.14 Å, 1 Re at 2.02 Å
C ×2 at 0.0208 0.1936 0.1629; neighbours 3 S at 1.68–1.75 Å
C ×2 at 0.7476 0.4226 0.9570; neighbours 1 O at 1.15 Å, 1 Re at 1.93 Å
C ×2 at 0.9721 0.2291 0.4880; neighbours 1 O at 1.15 Å, 1 Re at 1.93 Å
S ×2 at 0.8625 0.3796 0.1814; neighbours 1 C at 1.70 Å, 1 Re at 2.50 Å
S ×2 at 0.9017 0.8784 0.9546; neighbours 1 C at 1.75 Å, 2 Re at 2.50 Å
S ×2 at 0.1097 0.0875 0.2632; neighbours 1 C at 1.68 Å, 1 Re at 2.49 Å
O ×2 at 0.2628 0.4927 0.3229; neighbours 1 C at 1.14 Å
O ×2 at 0.1105 0.2306 0.7552; neighbours 1 C at 1.14 Å
O ×2 at 0.4656 0.2417 0.8266; neighbours 1 C at 1.15 Å
O ×2 at 0.0158 0.1722 0.5633; neighbours 1 C at 1.15 Å
O ×2 at 0.5518 0.1360 0.3884; neighbours 1 C at 1.14 Å
O ×2 at 0.3825 0.3668 0.5584; neighbours 1 C at 1.15 Å
O ×2 at 0.5356 0.1398 0.1485; neighbours 1 C at 1.14 Å
O ×2 at 0.7017 0.5632 0.9605; neighbours 1 C at 1.15 Å
Volume 385.1 Å³ per formula unit, formation energy -0.653 eV/atom

RhC3O3
Space group P2_1/c (No. 14), 112 atoms in the conventional cell
Cell: a = 9.004 Å, b = 11.626 Å, c = 17.262 Å, β = 91.26 °
Rh ×4 at 0.3273 0.6425 0.8845; neighbours 3 C at 1.94 Å, 3 Rh at 2.66–2.70 Å
Rh ×4 at 0.2267 0.7434 0.7545; neighbours 4 C at 1.91–2.11 Å, 3 Rh at 2.67–2.74 Å
Rh ×4 at 0.0547 0.7391 0.8796; neighbours 4 C at 1.92–2.10 Å, 3 Rh at 2.68 Å
Rh ×4 at 0.3003 0.8705 0.8835; neighbours 4 C at 1.90–2.10 Å, 3 Rh at 2.66–2.74 Å
C ×4 at 0.0506 0.6353 0.7801; neighbours 1 O at 1.16 Å, 2 Rh at 2.08–2.10 Å
C ×4 at 0.1478 0.8364 0.9705; neighbours 1 O at 1.16 Å, 2 Rh at 2.09 Å
C ×4 at 0.3970 0.8648 0.7749; neighbours 1 O at 1.16 Å, 2 Rh at 2.08–2.11 Å
C ×4 at 0.2702 0.4842 0.8620; neighbours 1 O at 1.13 Å, 1 Rh at 1.95 Å
C ×4 at 0.5290 0.6396 0.8477; neighbours 1 O at 1.14 Å, 1 Rh at 1.94 Å
C ×4 at 0.3588 0.6293 0.9954; neighbours 1 O at 1.14 Å, 1 Rh at 1.94 Å
C ×4 at 0.3394 0.6539 0.6839; neighbours 1 O at 1.14 Å, 1 Rh at 1.91 Å
C ×4 at 0.1264 0.8308 0.6740; neighbours 1 O at 1.14 Å, 1 Rh at 1.93 Å
C ×4 at 0.9381 0.6390 0.9428; neighbours 1 O at 1.14 Å, 1 Rh at 1.92 Å
C ×4 at 0.8950 0.8419 0.8508; neighbours 1 O at 1.14 Å, 1 Rh at 1.93 Å
C ×4 at 0.4810 0.8835 0.9415; neighbours 1 O at 1.14 Å, 1 Rh at 1.90 Å
C ×4 at 0.2474 0.0327 0.8766; neighbours 1 O at 1.13 Å, 1 Rh at 1.95 Å
O ×4 at 0.9843 0.5582 0.7545; neighbours 1 C at 1.16 Å
O ×4 at 0.1251 0.8601 0.0344; neighbours 1 C at 1.16 Å
O ×4 at 0.4933 0.9068 0.7418; neighbours 1 C at 1.16 Å
O ×4 at 0.2407 0.3908 0.8502; neighbours 1 C at 1.13 Å
O ×4 at 0.6470 0.6382 0.8252; neighbours 1 C at 1.14 Å
O ×4 at 0.3857 0.6212 0.0601; neighbours 1 C at 1.14 Å
O ×4 at 0.4115 0.6050 0.6417; neighbours 1 C at 1.14 Å
O ×4 at 0.0712 0.8783 0.6237; neighbours 1 C at 1.14 Å
O ×4 at 0.8639 0.5820 0.9790; neighbours 1 C at 1.14 Å
O ×4 at 0.8010 0.9022 0.8330; neighbours 1 C at 1.14 Å
O ×4 at 0.5916 0.8846 0.9750; neighbours 1 C at 1.14 Å
O ×4 at 0.2192 0.1277 0.8747; neighbours 1 C at 1.13 Å
Volume 112.9 Å³ per formula unit, formation energy -0.667 eV/atom

Rh8C20O19
Space group P-1 (No. 2), 94 atoms in the conventional cell
Cell: a = 9.039 Å, b = 10.354 Å, c = 17.309 Å, α = 104.60 °, β = 92.58 °, γ = 110.78 °
Rh ×2 at 0.2106 0.6486 0.3954; neighbours 4 C at 1.93–2.18 Å, 4 Rh at 2.78–2.83 Å
Rh ×2 at 0.7450 0.2790 0.7512; neighbours 4 C at 1.91–2.12 Å, 5 Rh at 2.70–2.91 Å
Rh ×2 at 0.4970 0.3035 0.6609; neighbours 4 C at 1.92–2.11 Å, 4 Rh at 2.77–2.80 Å
Rh ×2 at 0.4435 0.8691 0.1561; neighbours 3 C at 1.89–1.94 Å, 2 Rh at 2.73–2.90 Å
Rh ×2 at 0.7347 0.6610 0.8367; neighbours 5 C at 1.93–2.16 Å, 3 Rh at 2.74–2.83 Å
Rh ×2 at 0.0636 0.4508 0.2442; neighbours 4 C at 1.90–2.12 Å, 4 Rh at 2.70–2.80 Å
Rh ×2 at 0.4815 0.6098 0.1716; neighbours 4 C at 1.92–2.10 Å, 4 Rh at 2.75–2.91 Å
Rh ×2 at 0.3074 0.4188 0.3340; neighbours 4 C at 1.91–2.17 Å, 4 Rh at 2.77–2.83 Å
C ×2 at 0.3158 0.5412 0.2485; neighbours 6 Rh at 2.10–2.17 Å
C ×2 at 0.0484 0.5862 0.1748; neighbours 1 O at 1.16 Å, 2 Rh at 2.03–2.10 Å
C ×2 at 0.6018 0.9847 0.2501; neighbours 1 O at 1.13 Å, 1 Rh at 1.93 Å
C ×2 at 0.5229 0.5827 0.8890; neighbours 1 O at 1.16 Å, 2 Rh at 1.99–2.14 Å
C ×2 at 0.1550 0.5890 0.7457; neighbours 1 O at 1.14 Å, 1 Rh at 1.90 Å
C ×2 at 0.5360 0.5491 0.3897; neighbours 1 O at 1.16 Å, 2 Rh at 2.04 Å
C ×2 at 0.6411 0.1545 0.6314; neighbours 1 O at 1.17 Å, 2 Rh at 2.11–2.18 Å
C ×2 at 0.3630 0.2778 0.2496; neighbours 1 O at 1.16 Å, 2 Rh at 2.01–2.04 Å
C ×2 at 0.6276 0.6975 0.1058; neighbours 1 O at 1.14 Å, 1 Rh at 1.92 Å
C ×2 at 0.5425 0.0098 0.1038; neighbours 1 O at 1.14 Å, 1 Rh at 1.89 Å
C ×2 at 0.6680 0.8620 0.4128; neighbours 1 O at 1.13 Å, 1 Rh at 1.92 Å
C ×2 at 0.3177 0.7085 0.5052; neighbours 1 O at 1.13 Å, 1 Rh at 1.93 Å
C ×2 at 0.7823 0.8435 0.9168; neighbours 1 O at 1.14 Å, 1 Rh at 1.93 Å
C ×2 at 0.1933 0.8747 0.2380; neighbours 1 O at 1.14 Å, 1 Rh at 1.91 Å
C ×2 at 0.3337 0.3099 0.7383; neighbours 1 O at 1.16 Å, 2 Rh at 2.01–2.05 Å
C ×2 at 0.7251 0.2451 0.9348; neighbours 1 O at 1.13 Å, 1 Rh at 1.94 Å
C ×2 at 0.0190 0.2482 0.1812; neighbours 1 O at 1.16 Å, 2 Rh at 1.99–2.16 Å
C ×2 at 0.2716 0.2824 0.3948; neighbours 1 O at 1.14 Å, 1 Rh at 1.91 Å
C ×2 at 0.0806 0.4420 0.3865; neighbours 1 O at 1.16 Å, 1 Rh at 2.00 Å
C ×2 at 0.9551 0.2753 0.5819; neighbours 1 O at 1.13 Å, 1 Rh at 1.94 Å
O ×2 at 0.2832 0.6021 0.7378; neighbours 1 C at 1.14 Å
O ×2 at 0.2484 0.1945 0.4260; neighbours 1 C at 1.14 Å
O ×2 at 0.1339 0.9540 0.2341; neighbours 1 C at 1.14 Å
O ×2 at 0.6216 0.2589 0.4304; neighbours 1 C at 1.13 Å
O ×2 at 0.2756 0.2588 0.9313; neighbours 1 C at 1.14 Å
O ×2 at 0.8035 0.7178 0.2652; neighbours 1 C at 1.16 Å
O ×2 at 0.4212 0.1929 0.2445; neighbours 1 C at 1.16 Å
O ×2 at 0.7654 0.9647 0.4523; neighbours 1 C at 1.13 Å
O ×2 at 0.4027 0.9675 0.4045; neighbours 1 C at 1.17 Å
O ×2 at 0.1750 0.6931 0.0125; neighbours 1 C at 1.13 Å
O ×2 at 0.0491 0.2285 0.5654; neighbours 1 C at 1.13 Å
O ×2 at 0.0772 0.8682 0.8385; neighbours 1 C at 1.16 Å
O ×2 at 0.8079 0.9526 0.9617; neighbours 1 C at 1.14 Å
O ×2 at 0.9842 0.3630 0.4126; neighbours 1 C at 1.16 Å
O ×2 at 0.5493 0.3640 0.0692; neighbours 1 C at 1.16 Å
O ×2 at 0.6046 0.1004 0.0762; neighbours 1 C at 1.14 Å
O ×2 at 0.3004 0.9414 0.6976; neighbours 1 C at 1.13 Å
O ×2 at 0.0471 0.4203 0.8745; neighbours 1 C at 1.16 Å
O ×2 at 0.3662 0.4588 0.5678; neighbours 1 C at 1.16 Å
Volume 724.7 Å³ per formula unit, formation energy -0.600 eV/atom